Lowest-energy products of mixtures of solids, 0 K (calculated)

La2O3 + Eu2O3: no products of lower energy found

PmBr3 + NaBr: no products of lower energy found


La2O3 + 2 Nd -> 2 La + Nd2O3
Formation energies (eV): La2O3 -18.57; Nd 0.00; La 0.00; Nd2O3 -18.72.
ΔE = 2×(0.00) + 1×(-18.72) − 1×(-18.57) − 2×(0.00) = -0.15 ± 0.14 eV

IrBr3 + WBr4: no products of lower energy found

3 OsSe2 + 4 Sc -> 3 Os + 2 Sc2Se3
Formation energies (eV): OsSe2 -0.90; Sc 0.00; Os 0.00; Sc2Se3 -9.85.
ΔE = 3×(0.00) + 2×(-9.85) − 3×(-0.90) − 4×(0.00) = -17.00 ± 0.5 eV

9 TcBr4 + 12 Fe -> 5 Tc + 12 FeBr2 + 4 TcBr3
Formation energies (eV): TcBr4 -2.1658; Fe 0.0000; Tc 0.0000; FeBr2 -2.4261; TcBr3 -1.7292.
ΔE = 5×(0.0000) + 12×(-2.4261) + 4×(-1.7292) − 9×(-2.1658) − 12×(0.0000) ≈ -16.54 ± 0.8 eV

PrF3 + Cs: no products of lower energy found

4 YbCl3 + Th -> ThCl4 + 4 YbCl2
Formation energies (eV): YbCl3 -9.624; Th 0.000; ThCl4 -12.452; YbCl2 -7.969.
ΔE = 1×(-12.452) + 4×(-7.969) − 4×(-9.624) − 1×(0.000) ≈ -5.83 ± 0.3 eV

IrCl3 + Ga -> Ir + GaCl3
Formation energies (eV): IrCl3 -2.66; Ga 0.00; Ir 0.00; GaCl3 -5.41.
ΔE = 1×(0.00) + 1×(-5.41) − 1×(-2.66) − 1×(0.00) = -2.75 ± 0.1 eV

CrI3 + Dy -> Cr + DyI3
Formation energies (eV): CrI3 -2.35; Dy 0.00; Cr 0.00; DyI3 -6.05.
ΔE = 1×(0.00) + 1×(-6.05) − 1×(-2.35) − 1×(0.00) = -3.70 ± 0.1 eV

3 SnF2 + 2 Eu -> 3 Sn + 2 EuF3
Formation energies (eV): SnF2 -7.07; Eu 0.00; Sn 0.00; EuF3 -16.67.
ΔE = 3×(0.00) + 2×(-16.67) − 3×(-7.07) − 2×(0.00) = -12.13 ± 0.2 eV

SmI3 + SrI2: no products of lower energy found


La2O3 + Nd2O3: no products of lower energy found
6 P2S5 + 20 Eu = 7 P + 15 EuS + 5 EuPS3   -2287 ± 30 kcal/mol


Reaction energies between solids at 0 K

2 La2O3 + 3 ZrTe2 -> 2 La2Te3 + 3 ZrO2   -589 ± 60 kJ/mol
4 NaBr + HfI4 -> 4 NaI + HfBr4   48 ± 9 kJ/mol
BeBr2 + SrO -> BeO + SrBr2   -373 ± 8 kJ/mol
2 BeCl2 + HfS2 -> 2 BeS + HfCl4   -2 ± 20 kJ/mol
2 Rb2Te + ZrF4 -> 4 RbF + ZrTe2   70 ± 30 kJ/mol
6 KF + Lu2Te3 -> 3 K2Te + 2 LuF3   -226 ± 50 kJ/mol
3 BeO + Al2Se3 -> 3 BeSe + Al2O3   46 ± 30 kJ/mol
3 NaF + LaBr3 -> 3 NaBr + LaF3   -176 ± 7 kJ/mol


2 La2O3 + 3 HfSe2 -> 2 La2Se3 + 3 HfO2   -160 ± 13 kcal/mol
K2S + 2 RbF -> 2 KF + Rb2S   -2 ± 4 kcal/mol
Al2Se3 + 2 LaN -> 2 AlN + La2Se3   -164 ± 7 kcal/mol


Polymorphs of LaO3 (±7 meV/atom)

a) C2/m, 49.8 Å³ per formula unit, energy above the lowest 0 meV/atom
   La: 12 O at 2.43–3.24 Å
   O: 1 O at 1.50 Å, 4 La at 2.55–2.70 Å
   O: 1 O at 1.47 Å, 4 La at 2.50–2.67 Å
   O: 1 O at 1.47 Å, 4 La at 2.43–3.24 Å

b) P2_1/m, 61.3 Å³ per formula unit, energy above the lowest 168 meV/atom
   La: 9 O at 2.36–3.35 Å
   O: 4 La at 2.36–2.49 Å
   O: 1 O at 1.34 Å, 3 La at 2.61–3.35 Å
   O: 1 O at 1.34 Å, 2 La at 2.60 Å

c) C2/m, 52.9 Å³ per formula unit, energy above the lowest 38 meV/atom
   La: 11 O at 2.43–3.09 Å
   O: 1 O at 1.51 Å, 4 La at 2.48–2.84 Å
   O: 1 O at 1.48 Å, 4 La at 2.43–3.09 Å
   O: 1 O at 1.48 Å, 3 La at 2.48–2.51 Å


Lowest-energy products of mixtures of solids, 0 K

La2O3 + Ac: no products of lower energy found
ScCl3 + HCl: no products of lower energy found
SiI4 + GaI3: no products of lower energy found
YbF3 + UF6: no products of lower energy found
PdI2 + LuI3: no products of lower energy found
RhCl3 + SiCl4: no products of lower energy found
PrBr3 + 3 K = Pr + 3 KBr   -75 ± 3 kcal/mol
2 AsF3 + 3 GeF2 = 2 As + 3 GeF4   -22 ± 8 kcal/mol


Reaction energies between solids at 0 K

2 La2O3 + 3 HfI4 → 4 LaI3 + 3 HfO2
Formation energies (eV): La2O3 -18.572; HfI4 -5.143; LaI3 -6.978; HfO2 -11.631.
ΔE = 4×(-6.978) + 3×(-11.631) − 2×(-18.572) − 3×(-5.143) ≈ -10.23 ± 0.4 eV

2 GdN + Lu2O3 → Gd2O3 + 2 LuN
Formation energies (eV): GdN -3.50; Lu2O3 -19.87; Gd2O3 -19.06; LuN -4.01.
ΔE = 1×(-19.06) + 2×(-4.01) − 2×(-3.50) − 1×(-19.87) = -0.21 ± 0.3 eV


Bond lengths by coordination number

- La(III)–O: neighbours 4, average length, median 2.29 Å, average length, middle 80% 2.23–2.33 Å, crystals 8, example K2La4O7
- La(III)–O: neighbours 6, average length, median 2.43 Å, average length, middle 80% 2.28–2.45 Å, crystals 44, example Li3LaO3
- La(III)–O: neighbours 7, average length, median 2.50 Å, average length, middle 80% 2.47–2.58 Å, crystals 28, example Li3Sr3La5O12
- La(III)–O: neighbours 8, average length, median 2.52 Å, average length, middle 80% 2.49–2.58 Å, crystals 43, example LaNdZr2O7
- La(III)–O: neighbours 9, average length, median 2.59 Å, average length, middle 80% 2.56–2.64 Å, crystals 14, example Na3LaScP3O12
- La(III)–O: neighbours 12, average length, median 2.70 Å, average length, middle 80% 2.67–2.89 Å, crystals 12, example NaLaHfZrO6


Reaction energies between solids at 0 K

La2O3 + Nd2Te3 → La2Te3 + Nd2O3   -0.68 ± 0.3 eV
BeBr2 + MgO → BeO + MgBr2   -1.71 ± 0.08 eV